## Crystal structures (calculated, ±0.7 kcal/mol per atom)

Ca3Ni2O7
Space group Cmc2_1 (No. 36), 48 atoms in the conventional cell
Cell: a = 19.246 Å, b = 5.176 Å, c = 5.220 Å
Ca ×4; neighbours 10 O at 2.27–2.94 Å
Ca ×8; neighbours 9 O at 2.23–3.05 Å
Ni ×8; neighbours 6 O at 1.88–1.91 Å
O ×8; neighbours 1 Ni at 1.90 Å, 5 Ca at 2.31–2.83 Å
O ×8; neighbours 2 Ni at 1.88 Å, 3 Ca at 2.23–2.56 Å
O ×8; neighbours 2 Ni at 1.88 Å, 4 Ca at 2.31–3.05 Å
O ×4; neighbours 2 Ni at 1.91 Å, 4 Ca at 2.27–2.94 Å
Volume 130.0 Å³ per formula unit, formation energy −569 kcal/mol

---

CaNiO2
Space group P4/mmm (No. 123), 4 atoms in the conventional cell
Cell: a = 3.763 Å, c = 3.189 Å
Ca ×1; neighbours 8 O at 2.47 Å
Ni ×1; neighbours 4 O at 1.88 Å
O ×2; neighbours 2 Ni at 1.88 Å, 4 Ca at 2.47 Å
Volume 45.1 Å³ per formula unit, formation energy −198 kcal/mol

---

CaNi2O4
Space group Imma (No. 74), 28 atoms in the conventional cell
Cell: a = 6.081 Å, b = 6.097 Å, c = 8.407 Å
Ca ×4; neighbours 6 O at 2.21–2.25 Å
Ni ×4; neighbours 4 O at 1.86–1.92 Å
Ni ×4; neighbours 6 O at 1.89–2.09 Å
O ×8; neighbours 2 Ni at 1.86–1.89 Å, 2 Ca at 2.21 Å
O ×8; neighbours 3 Ni at 1.92–2.09 Å, 1 Ca at 2.25 Å
Volume 77.9 Å³ per formula unit, formation energy −234 kcal/mol